## Crystal structures (calculated, from a machine-learned potential, ±5 kJ/mol per atom)

ReRh3
Space group P6_3/mmc (No. 194), 8 atoms in the conventional cell
Cell: a = 5.414 Å, c = 4.323 Å
Re ×2 at 0.3333 0.6667 0.7500
Rh ×6 at 0.1681 0.3363 0.2500
Volume 54.9 Å³ per formula unit, formation energy -34 kJ/mol
Same arrangement of atoms: MnIr3, Ba3Sr, Pm3Y, Li3Hg

Hf10Al3Si3
Space group P-62m (No. 189), 16 atoms in the conventional cell
Cell: a = 7.944 Å, c = 5.580 Å
Hf ×4 at 0.3333 0.6667 0.7525
Hf ×3 at 0.7561 0.0000 0.5000
Hf ×3 at 0.2450 0.0000 0.0000
Al ×3 at 0.3943 0.0000 0.5000
Si ×3 at 0.6095 0.0000 0.0000
Volume 305.0 Å³ per formula unit, formation energy -896 kJ/mol
Same arrangement of atoms: Tb10Si3Sb3, Zr10Al3Sb3, V10Si3Ge3, Y10Si3Ge3